## Isostructural L2Zn6Ge3, L = Ce, Pr, Nd, Sm and Gd, P-62m (No. 189) (computed, machine-learned potential, ±0.05 eV/atom)

compound,a (Å),c (Å),volume per formula unit (Å³),formation energy from the elements (eV/atom)
Ce2Zn6Ge3,7.620,4.085,205.4,-0.501
Pr2Zn6Ge3,7.597,4.074,203.6,-0.504
Nd2Zn6Ge3,7.582,4.058,202.0,-0.496
Sm2Zn6Ge3,7.558,4.037,199.7,-0.477
Gd2Zn6Ge3,7.541,4.008,197.4,-0.452

## Isostructural L2Zr2O7, L = Ce, Pr, Eu, Gd, Dy, Ho, Er, Tm and Lu, Fd-3m (No. 227) (±3 kJ/mol per atom)

Ce2Zr2O7: a 10.695 Å; volume per formula unit 152.9 Å³; L–O distance 2.32 Å; formation energy from the elements -4093 kJ/mol. Pr2Zr2O7: a 10.661 Å; volume per formula unit 151.5 Å³; L–O distance 2.31 Å; formation energy from the elements -4071 kJ/mol. Eu2Zr2O7: a 10.545 Å; volume per formula unit 146.6 Å³; L–O distance 2.28 Å; formation energy from the elements -3889 kJ/mol. Gd2Zr2O7: a 10.521 Å; volume per formula unit 145.6 Å³; L–O distance 2.28 Å; formation energy from the elements -4056 kJ/mol. Dy2Zr2O7: a 10.461 Å; volume per formula unit 143.1 Å³; L–O distance 2.26 Å; formation energy from the elements -4062 kJ/mol. Ho2Zr2O7: a 10.436 Å; volume per formula unit 142.1 Å³; L–O distance 2.26 Å; formation energy from the elements -4067 kJ/mol. Er2Zr2O7: a 10.415 Å; volume per formula unit 141.2 Å³; L–O distance 2.25 Å; formation energy from the elements -4067 kJ/mol. Tm2Zr2O7: a 10.394 Å; volume per formula unit 140.3 Å³; L–O distance 2.25 Å; formation energy from the elements -4052 kJ/mol. Lu2Zr2O7: a 10.359 Å; volume per formula unit 138.9 Å³; L–O distance 2.24 Å; formation energy from the elements -4032 kJ/mol.

## Isostructural X2ZrS5, X = La, Ce, Pr, Nd and Sm, Pnma (No. 62) (±0.03 eV per atom)

La2ZrS5: a 11.408 Å; b 8.210 Å; c 7.349 Å; volume per formula unit 172.1 Å³; formation energy from the elements -18.29 eV per formula unit. Ce2ZrS5: a 11.356 Å; b 8.110 Å; c 7.299 Å; volume per formula unit 168.1 Å³; formation energy from the elements -18.13 eV per formula unit. Pr2ZrS5: a 11.345 Å; b 8.051 Å; c 7.279 Å; volume per formula unit 166.2 Å³; formation energy from the elements -17.91 eV per formula unit. Nd2ZrS5: a 11.380 Å; b 7.979 Å; c 7.268 Å; volume per formula unit 165.0 Å³; formation energy from the elements -17.86 eV per formula unit. Sm2ZrS5: a 11.426 Å; b 7.873 Å; c 7.252 Å; volume per formula unit 163.1 Å³; formation energy from the elements -17.62 eV per formula unit.

## Isostructural A2ZrSe5, A = La, Ce, Pr, Nd and Sm, Pnma (No. 62)

compound,a (Å),b (Å),c (Å),volume per formula unit (Å³),A–Se distance (Å),formation energy from the elements (eV per formula unit)
La2ZrSe5,11.867,8.552,7.669,194.6,3.00,-16.51
Ce2ZrSe5,11.876,8.435,7.631,191.1,2.98,-16.22
Pr2ZrSe5,11.869,8.367,7.611,189.0,2.97,-16.00
Nd2ZrSe5,11.906,8.296,7.604,187.8,2.97,-15.93
Sm2ZrSe5,11.964,8.193,7.590,186.0,2.96,-15.64

## Isostructural Q3Au3Bi4, Q = La, Ce, Pr and Nd, I-43d (No. 220) (±1.2 kcal/mol per atom)

compound	a (Å)	Q–Au distance (Å)	formation energy (kcal/mol)
La3Au3Bi4	10.248	3.14	−208
Ce3Au3Bi4	10.193	3.12	−200
Pr3Au3Bi4	10.135	3.10	−199
Nd3Au3Bi4	10.104	3.09	−196

## Isostructural X3BSi2O10, X = La, Ce, Pr, Sm, Eu and Gd, Pbca (No. 61) (±3 kJ/mol per atom)

La3BSi2O10: a 7.238 Å; b 23.286 Å; c 9.900 Å; formation energy from the elements -5490 kJ/mol. Ce3BSi2O10: a 7.158 Å; b 23.136 Å; c 9.819 Å; formation energy from the elements -5479 kJ/mol. Pr3BSi2O10: a 7.116 Å; b 23.042 Å; c 9.766 Å; formation energy from the elements -5447 kJ/mol. Sm3BSi2O10: a 6.998 Å; b 22.819 Å; c 9.649 Å; formation energy from the elements -5442 kJ/mol. Eu3BSi2O10: a 6.966 Å; b 22.755 Å; c 9.620 Å; formation energy from the elements -5188 kJ/mol. Gd3BSi2O10: a 6.934 Å; b 22.687 Å; c 9.588 Å; formation energy from the elements -5456 kJ/mol.